# Relaxed crystal structures (computed, ±6 kJ/mol per atom)

### K2PbO3
Space group Pnma (No. 62), 24 atoms in the conventional cell
Cell: a = 5.958 Å, b = 10.482 Å, c = 6.912 Å
K ×8 at 0.2686 0.9144 0.3900; neighbours 6 O at 2.65–3.03 Å
Pb ×4 at 0.2316 0.7500 0.8495; neighbours 5 O at 2.01–2.19 Å
O ×8 at 0.4939 0.8841 0.7810; neighbours 2 Pb at 2.15–2.19 Å, 4 K at 2.73–3.03 Å
O ×4 at 0.6275 0.7500 0.3736; neighbours 1 Pb at 2.01 Å, 4 K at 2.65–2.75 Å
Volume 107.9 Å³ per formula unit, formation energy −813 kJ/mol

### InGaO3
Space group P6_3/mmc (No. 194), 10 atoms in the conventional cell
Cell: a = 3.299 Å, c = 12.015 Å
In ×2 at 0.0000 0.0000 0.5000; neighbours 6 O at 2.17 Å
Ga ×2 at 0.6667 0.3333 0.7500; neighbours 5 O at 1.90–1.96 Å
O ×4 at 0.3333 0.6667 0.4129; neighbours 1 Ga at 1.96 Å, 3 In at 2.17 Å
O ×2 at 0.0000 0.0000 0.2500; neighbours 3 Ga at 1.90 Å
Volume 56.6 Å³ per formula unit, formation energy −1014 kJ/mol

### NaCa2Nb2P3S3O24
Space group P1 (No. 1), 105 atoms in the conventional cell
Cell: a = 8.729 Å, b = 8.731 Å, c = 22.876 Å, α = 89.63 °, β = 89.72 °, γ = 60.26 °
Na: neighbours 5 to 6 O at 2.26–2.92 Å
Ca: neighbours 6 to 7 O at 2.16–2.51 Å
Nb: neighbours 6 O at 1.86–2.16 Å
P: neighbours 4 O at 1.46–1.64 Å
S: neighbours 4 O at 1.42–1.54 Å
O: neighbours 0 to 1 P at 1.46–1.64 Å, 0 to 1 Nb at 1.86–2.16 Å, 0 to 1 Na at 2.26–2.92 Å, 0 to 1 S at 1.42–1.54 Å, 0 to 2 Ca at 2.16–2.51 Å
Volume 504.6 Å³ per formula unit, formation energy −8057 kJ/mol

### P4SeO7
Space group P-1 (No. 2), 24 atoms in the conventional cell
Cell: a = 6.757 Å, b = 7.160 Å, c = 8.269 Å, α = 93.39 °, β = 104.50 °, γ = 94.92 °
P ×2 at 0.3752 0.7277 0.2348; neighbours 3 O at 1.63–1.67 Å
P ×2 at 0.7063 0.0211 0.3624; neighbours 4 O at 1.45–1.60 Å
P ×2 at 0.7386 0.7566 0.1064; neighbours 3 O at 1.59–1.62 Å, 1 Se at 2.02 Å
P ×2 at 0.7762 0.6427 0.4426; neighbours 3 O at 1.63–1.67 Å
Se ×2 at 0.8469 0.7265 0.9006; neighbours 1 P at 2.02 Å
O ×2 at 0.7782 0.9688 0.1972; neighbours 2 P at 1.60–1.62 Å
O ×2 at 0.4708 0.9480 0.3108; neighbours 2 P at 1.57–1.67 Å
O ×2 at 0.4970 0.7124 0.0822; neighbours 2 P at 1.60–1.67 Å
O ×2 at 0.7553 0.2168 0.4256; neighbours 1 P at 1.45 Å
O ×2 at 0.8067 0.8762 0.4862; neighbours 2 P at 1.58–1.67 Å
O ×2 at 0.1646 0.3613 0.7410; neighbours 2 P at 1.59–1.66 Å
O ×2 at 0.4733 0.3840 0.6275; neighbours 2 P at 1.63 Å
Volume 192.2 Å³ per formula unit, formation energy −2054 kJ/mol

### Sc57Ru13
Space group Pm-3 (No. 200), 140 atoms in the conventional cell
Cell: a = 14.357 Å
Sc ×24 at 0.2020 0.3872 0.3082; neighbours 3 Ru at 2.99–3.37 Å, 11 Sc at 3.12–3.42 Å
Sc ×6 at 0.2710 0.0000 0.5000; neighbours 2 Ru at 2.60 Å, 10 Sc at 3.03–3.75 Å
Sc ×12 at 0.5000 0.3204 0.3922; neighbours 2 Ru at 2.56–3.01 Å, 10 Sc at 3.09–3.24 Å
Sc ×12 at 0.5000 0.1091 0.1359; neighbours 3 Ru at 2.54–3.37 Å, 11 Sc at 3.03–3.90 Å
Sc ×24 at 0.1142 0.1809 0.2908; neighbours 3 Ru at 2.95–3.56 Å, 10 Sc at 3.02–3.28 Å
Sc ×12 at 0.0000 0.3229 0.3963; neighbours 3 Ru at 2.79–2.82 Å, 10 Sc at 2.98–3.46 Å
Sc ×6 at 0.1257 0.5000 0.5000; neighbours 2 Ru at 2.88 Å, 13 Sc at 3.20–3.75 Å
Sc ×12 at 0.0000 0.1771 0.1087; neighbours 2 Ru at 2.60–2.98 Å, 10 Sc at 3.07–3.14 Å
Sc ×6 at 0.3661 0.0000 0.0000; neighbours 2 Ru at 2.94 Å, 11 Sc at 3.13–3.84 Å
Ru ×12 at 0.0000 0.3324 0.2019; neighbours 12 Sc at 2.60–3.37 Å
Ru ×1 at 0.5000 0.5000 0.5000; neighbours 12 Sc at 3.01 Å
Ru ×12 at 0.5000 0.1658 0.3034; neighbours 11 Sc at 2.54–3.56 Å
Ru ×1 at 0.0000 0.0000 0.0000; neighbours 12 Sc at 2.98 Å
Volume 1479.6 Å³ per formula unit, formation energy −1688 kJ/mol

### CaAcTl2
Space group Fm-3m (No. 225), 16 atoms in the conventional cell
Cell: a = 7.917 Å
Ca ×4 at 0.0000 0.5000 0.0000; neighbours 8 Tl at 3.43 Å, 6 Ac at 3.96 Å
Ac ×4 at 0.0000 0.0000 0.0000; neighbours 8 Tl at 3.43 Å, 6 Ca at 3.96 Å
Tl ×8 at 0.7500 0.2500 0.7500; neighbours 4 Ac at 3.43 Å, 4 Ca at 3.43 Å
Volume 124.1 Å³ per formula unit, formation energy −205 kJ/mol

### Sr2Y2Mn2O7
Space group Ima2 (No. 46), 52 atoms in the conventional cell
Cell: a = 23.688 Å, b = 5.740 Å, c = 5.633 Å
Sr ×8 at 0.8574 0.9744 0.0167; neighbours 9 O at 2.49–3.36 Å
Y ×4 at 0.0000 0.5000 0.5203; neighbours 8 O at 2.24–2.87 Å
Y ×4 at 0.7500 0.4467 0.9748; neighbours 4 O at 2.12–2.19 Å
Mn ×8 at 0.9236 0.0024 0.5283; neighbours 5 O at 2.05–2.15 Å
O ×4 at 0.7500 0.0856 0.0872; neighbours 2 Y at 2.17–2.19 Å, 2 Sr at 2.65 Å
O ×8 at 0.9411 0.7884 0.2435; neighbours 2 Mn at 2.06–2.10 Å, 2 Y at 2.24–2.67 Å, 2 Sr at 2.59–2.93 Å
O ×8 at 0.9343 0.2046 0.8257; neighbours 2 Mn at 2.05 Å, 2 Y at 2.24–2.87 Å, 2 Sr at 2.49–3.12 Å
O ×8 at 0.8339 0.5497 0.0546; neighbours 1 Y at 2.12 Å, 1 Mn at 2.15 Å, 4 Sr at 2.51–3.36 Å
Volume 191.5 Å³ per formula unit, formation energy −3746 kJ/mol

### LiCoFeO4
Space group Imma (No. 74), 28 atoms in the conventional cell
Cell: a = 5.671 Å, b = 5.684 Å, c = 7.875 Å
Li ×4 at 0.5000 0.7500 0.6276; neighbours 4 O at 1.90 Å
Fe ×4 at 0.0000 0.5000 0.5000; neighbours 6 O at 1.86–1.90 Å
Co ×4 at 0.7500 0.2500 0.7500; neighbours 6 O at 1.90 Å
O ×8 at 0.0000 0.4726 0.7358; neighbours 1 Fe at 1.86 Å, 2 Co at 1.90 Å, 1 Li at 1.91 Å
O ×8 at 0.2224 0.2500 0.5084; neighbours 2 Fe at 1.90 Å, 1 Li at 1.90 Å, 1 Co at 1.91 Å
Volume 63.5 Å³ per formula unit, formation energy −1071 kJ/mol